Relaxed crystal structures (computed, from a machine-learned potential, ±0.05 eV/atom)

### Na5Ga3TaSiP5O24
Space group P1 (No. 1), 117 atoms in the conventional cell
Cell: a = 8.634 Å, b = 8.638 Å, c = 21.507 Å, α = 89.87 °, β = 89.98 °, γ = 60.14 °
Na: neighbours 6 to 8 O at 2.23–3.00 Å
Ta: neighbours 6 O at 1.86–2.02 Å
Ga: neighbours 6 O at 1.84–2.17 Å
Si: neighbours 4 O at 1.57–1.67 Å
P: neighbours 4 O at 1.50–1.57 Å
O: neighbours 0 to 1 P at 1.50–1.57 Å, 0 to 1 Ga at 1.84–2.17 Å, 0 to 3 Na at 2.23–3.00 Å, 0 to 1 Si at 1.57–1.67 Å, 0 to 1 Ta at 1.86–2.02 Å
Volume 463.7 Å³ per formula unit, formation energy -2.594 eV/atom

### Li2Pr2Si3
Space group Cmcm (No. 63), 28 atoms in the conventional cell
Cell: a = 4.385 Å, b = 18.460 Å, c = 6.782 Å
Li ×8 at 0.0000 0.6882 0.5610; neighbours 1 Li at 2.56 Å, 4 Si at 2.58–2.71 Å, 5 Pr at 3.09–3.57 Å
Pr ×4 at 0.0000 0.9480 0.2500; neighbours 9 Si at 3.10–3.21 Å, 4 Li at 3.57 Å, 7 Pr at 3.89–4.38 Å
Pr ×4 at 0.5000 0.6588 0.2500; neighbours 6 Li at 3.09 Å, 8 Si at 3.11–3.57 Å, 5 Pr at 3.89–4.38 Å
Si ×8 at 0.0000 0.5578 0.0750; neighbours 2 Si at 2.37 Å, 1 Li at 2.58 Å, 6 Pr at 3.11–3.21 Å
Si ×4 at 0.0000 0.7803 0.2500; neighbours 6 Li at 2.61–2.71 Å, 5 Pr at 3.10–3.57 Å
Volume 137.2 Å³ per formula unit, formation energy -0.666 eV/atom

### MgZr3U7O20
Space group Cm (No. 8), 62 atoms in the conventional cell
Cell: a = 34.076 Å, b = 3.705 Å, c = 6.496 Å, β = 91.72 °
Mg ×2 at 0.8457 0.5000 0.4495; neighbours 6 O at 2.00–2.56 Å
Zr ×2 at 0.5985 0.0000 0.1978; neighbours 8 O at 2.20–2.29 Å
Zr ×2 at 0.7779 0.0000 0.5656; neighbours 7 O at 2.09–2.30 Å
Zr ×2 at 0.5101 0.0000 0.5139; neighbours 8 O at 2.21–2.25 Å
U ×2 at 0.5986 0.5000 0.6954; neighbours 8 O at 2.30–2.37 Å
U ×2 at 0.6907 0.5000 0.3750; neighbours 8 O at 2.29–2.42 Å
U ×2 at 0.7874 0.5000 0.0577; neighbours 7 O at 2.29–2.74 Å
U ×2 at 0.6909 0.0000 0.8829; neighbours 8 O at 2.30–2.53 Å
U ×2 at 0.9204 0.0000 0.3341; neighbours 7 O at 2.24–2.33 Å
U ×2 at 0.9159 0.5000 0.8269; neighbours 7 O at 2.30–2.76 Å
U ×2 at 0.5096 0.5000 0.0149; neighbours 8 O at 2.28–2.42 Å
O ×2 at 0.5765 0.5000 0.0320; neighbours 2 Zr at 2.26 Å, 2 U at 2.28–2.33 Å
O ×2 at 0.5337 0.0000 0.1987; neighbours 2 Zr at 2.21 Å, 2 U at 2.34 Å
O ×2 at 0.7168 0.5000 0.0477; neighbours 4 U at 2.30–2.40 Å
O ×2 at 0.6656 0.0000 0.2125; neighbours 3 U at 2.29–2.33 Å, 1 Zr at 2.29 Å
O ×2 at 0.5757 0.0000 0.5191; neighbours 2 Zr at 2.24 Å, 2 U at 2.30 Å
O ×2 at 0.5306 0.5000 0.6719; neighbours 2 Zr at 2.22 Å, 2 U at 2.32–2.36 Å
O ×2 at 0.6198 0.5000 0.3516; neighbours 2 Zr at 2.22 Å, 2 U at 2.37–2.42 Å
O ×2 at 0.8182 0.0000 0.3289; neighbours 1 Zr at 2.09 Å, 2 Mg at 2.21 Å, 2 U at 2.74 Å
O ×2 at 0.6673 0.5000 0.7041; neighbours 4 U at 2.30–2.34 Å
O ×2 at 0.8849 0.5000 0.2144; neighbours 1 Mg at 2.06 Å, 3 U at 2.33–2.76 Å
O ×2 at 0.7166 0.0000 0.5528; neighbours 1 Zr at 2.09 Å, 3 U at 2.34 Å
O ×2 at 0.7603 0.5000 0.3952; neighbours 2 Zr at 2.23 Å, 2 U at 2.37–2.40 Å
O ×2 at 0.6210 0.0000 0.8846; neighbours 1 Zr at 2.20 Å, 3 U at 2.34–2.38 Å
O ×2 at 0.8108 0.5000 0.6911; neighbours 1 Mg at 2.00 Å, 2 Zr at 2.30 Å, 1 U at 2.54 Å
O ×2 at 0.9453 0.5000 0.5057; neighbours 1 Zr at 2.21 Å, 3 U at 2.31–2.34 Å
O ×2 at 0.8864 0.0000 0.6249; neighbours 3 U at 2.24–2.47 Å, 2 Mg at 2.56 Å
O ×2 at 0.7650 0.0000 0.8830; neighbours 1 Zr at 2.12 Å, 3 U at 2.29–2.53 Å
O ×2 at 0.9884 0.0000 0.3505; neighbours 2 Zr at 2.25 Å, 2 U at 2.32 Å
O ×2 at 0.9385 0.0000 0.0049; neighbours 4 U at 2.24–2.42 Å
O ×2 at 0.9872 0.5000 0.8359; neighbours 1 Zr at 2.25 Å, 3 U at 2.31–2.43 Å
Volume 409.9 Å³ per formula unit, formation energy -3.527 eV/atom

### V9Te8
Space group P1 (No. 1), 17 atoms in the conventional cell
Cell: a = 7.032 Å, b = 7.174 Å, c = 7.494 Å, α = 104.96 °, β = 105.78 °, γ = 90.28 °
V ×1 at 0.5047 0.5047 0.7185; neighbours 8 V at 2.51–3.25 Å, 4 Te at 2.75–2.91 Å
V ×1 at 0.5007 0.5016 0.2831; neighbours 8 V at 2.46–3.25 Å, 4 Te at 2.70–2.81 Å
V ×1 at 0.5694 0.2000 0.4675; neighbours 6 V at 2.62–3.66 Å, 5 Te at 2.64–2.81 Å
V ×1 at 0.5700 0.2061 0.9204; neighbours 7 V at 2.64–3.56 Å, 5 Te at 2.66–2.81 Å
V ×1 at 0.4305 0.8110 0.5726; neighbours 5 Te at 2.66–2.75 Å, 6 V at 2.69–3.56 Å
V ×1 at 0.4434 0.7832 0.0427; neighbours 7 V at 2.51–3.66 Å, 5 Te at 2.73–2.80 Å
V ×1 at 0.7323 0.5782 0.0796; neighbours 5 V at 2.51–3.18 Å, 5 Te at 2.71–2.94 Å
V ×1 at 0.2321 0.4147 0.4069; neighbours 5 V at 2.46–3.67 Å, 5 Te at 2.71–2.80 Å
V ×1 at 0.2750 0.4306 0.9331; neighbours 6 V at 2.59–3.67 Å, 5 Te at 2.73–2.89 Å
Te ×1 at 0.1496 0.6795 0.7026; neighbours 5 V at 2.69–2.79 Å
Te ×1 at 0.1591 0.6986 0.2157; neighbours 6 V at 2.75–2.94 Å
Te ×1 at 0.8251 0.3015 0.2826; neighbours 5 V at 2.70–2.80 Å
Te ×1 at 0.8534 0.3278 0.7933; neighbours 5 V at 2.64–2.89 Å
Te ×1 at 0.7354 0.8569 0.8875; neighbours 5 V at 2.67–2.79 Å
Te ×1 at 0.7200 0.8495 0.4035; neighbours 5 V at 2.71–2.79 Å
Te ×1 at 0.2893 0.1381 0.1061; neighbours 6 V at 2.72–2.81 Å
Te ×1 at 0.2594 0.1427 0.6028; neighbours 6 V at 2.66–2.91 Å
Volume 350.3 Å³ per formula unit, formation energy -0.436 eV/atom

### La2O3
Space group Ia-3 (No. 206), 80 atoms in the conventional cell
Cell: a = 11.333 Å
La ×24 at 0.2500 0.2211 0.5000; neighbours 6 O at 2.41–2.49 Å
La ×8 at 0.0000 0.0000 0.5000; neighbours 6 O at 2.44 Å
O ×48 at 0.8983 0.8605 0.3714; neighbours 4 La at 2.41–2.49 Å
Volume 91.0 Å³ per formula unit, formation energy -3.708 eV/atom

### Li9Bi5O13
Space group P2_1/c (No. 14), 108 atoms in the conventional cell
Cell: a = 13.014 Å, b = 5.181 Å, c = 22.674 Å, β = 107.89 °
Li ×4 at 0.1854 0.2568 0.1114; neighbours 3 O at 1.92–2.12 Å
Li ×4 at 0.2512 0.1885 0.2184; neighbours 4 O at 1.90–2.01 Å
Li ×4 at 0.4184 0.1694 0.3286; neighbours 3 O at 1.84–2.00 Å
Li ×4 at 0.5218 0.6868 0.2905; neighbours 4 O at 1.96–2.01 Å
Li ×4 at 0.3222 0.1748 0.0225; neighbours 3 O at 1.88–2.00 Å
Li ×4 at 0.9131 0.3365 0.8098; neighbours 4 O at 1.92–2.17 Å
Li ×4 at 0.7466 0.8420 0.6098; neighbours 4 O at 2.02–2.17 Å
Li ×4 at 0.8948 0.8285 0.7302; neighbours 4 O at 2.08–2.37 Å
Li ×4 at 0.7893 0.1458 0.4924; neighbours 3 O at 1.84–2.06 Å
Bi ×4 at 0.5821 0.2408 0.5373; neighbours 4 O at 2.05–2.60 Å
Bi ×4 at 0.3292 0.7070 0.1470; neighbours 4 O at 2.00–2.81 Å
Bi ×4 at 0.7328 0.3188 0.6982; neighbours 5 O at 1.98–2.15 Å
Bi ×4 at 0.0414 0.2623 0.9608; neighbours 4 O at 2.03–2.35 Å
Bi ×4 at 0.0566 0.7711 0.8626; neighbours 5 O at 2.09–2.47 Å
O ×4 at 0.2385 0.8054 0.2114; neighbours 2 Li at 1.99–2.02 Å, 2 Bi at 2.07–2.20 Å
O ×4 at 0.4180 0.8069 0.3312; neighbours 2 Li at 1.88–1.96 Å, 1 Bi at 1.98 Å
O ×4 at 0.3288 0.3163 0.1657; neighbours 3 Li at 1.91–2.01 Å, 1 Bi at 2.07 Å
O ×4 at 0.6115 0.8454 0.5360; neighbours 2 Li at 2.00–2.02 Å, 2 Bi at 2.09–2.60 Å
O ×4 at 0.3416 0.8148 0.0277; neighbours 2 Li at 1.84–1.88 Å, 2 Bi at 2.05–2.81 Å
O ×4 at 0.7349 0.7112 0.6939; neighbours 4 Li at 2.00–2.08 Å, 1 Bi at 2.04 Å
O ×4 at 0.5233 0.2996 0.2979; neighbours 3 Li at 1.84–2.01 Å, 1 Bi at 2.00 Å
O ×4 at 0.7448 0.2340 0.6114; neighbours 1 Li at 2.03 Å, 3 Bi at 2.07–2.47 Å
O ×4 at 0.8930 0.6983 0.8198; neighbours 4 Li at 1.90–2.15 Å, 1 Bi at 2.09 Å
O ×4 at 0.0460 0.6683 0.9661; neighbours 1 Li at 2.06 Å, 3 Bi at 2.11–2.45 Å
O ×4 at 0.9027 0.2300 0.7258; neighbours 2 Li at 1.95–2.09 Å, 2 Bi at 2.15–2.24 Å
O ×4 at 0.0796 0.3657 0.8686; neighbours 2 Bi at 2.12–2.35 Å, 3 Li at 2.17–2.37 Å
O ×4 at 0.8132 0.7871 0.4730; neighbours 3 Li at 1.89–1.96 Å, 1 Bi at 2.03 Å
Volume 363.7 Å³ per formula unit, formation energy -1.578 eV/atom

* * *

Crystal structures of Ta5Ga2Sn (±1.2 kcal/mol)

a) I4/mcm, 140.1 Å³ per formula unit, energy above the lowest 20.0 kcal/mol
   Ta: 4 Ga at 2.71–2.98 Å, 9 Ta at 2.78–3.57 Å, 2 Sn at 2.85 Å
   Ta: 10 Ta at 2.64–3.15 Å, 4 Ga at 2.76 Å
   Ga: 10 Ta at 2.71–2.98 Å
   Sn: 2 Sn at 2.64 Å, 8 Ta at 2.85 Å

b) Fmmm, 138.0 Å³ per formula unit, energy above the lowest 0.0 kcal/mol
   Ta: 3 Ga at 2.67–2.73 Å, 3 Sn at 2.81–2.99 Å, 9 Ta at 2.99–3.55 Å
   Ta: 5 Ga at 2.68–2.98 Å, 1 Sn at 2.83 Å, 9 Ta at 2.97–3.55 Å
   Ta: 10 Ta at 2.53–3.30 Å, 2 Ga at 2.71 Å, 2 Sn at 2.82 Å
   Ga: 2 Ga at 2.57 Å, 8 Ta at 2.73 Å
   Ga: 10 Ta at 2.67–2.98 Å
   Sn: 10 Ta at 2.81–2.99 Å

* * *

Crystal structures of GaTaO4 (±7 meV/atom)

a) Pnc2, 63.2 Å³ per formula unit, energy above the lowest 0 meV/atom
   Ta: 6 O at 1.89–2.13 Å
   Ga: 6 O at 1.95–2.08 Å
   O: 2 Ta at 1.89–2.13 Å, 1 Ga at 1.95 Å
   O: 2 Ga at 1.95–2.08 Å, 1 Ta at 1.95 Å

b) Pna2_1, 63.2 Å³ per formula unit, energy above the lowest 4 meV/atom
   Ta: 6 O at 1.90–2.14 Å
   Ga: 6 O at 1.88–2.12 Å
   O: 1 Ta at 1.90 Å, 2 Ga at 1.93–2.12 Å
   O: 2 Ta at 1.93–2.14 Å, 1 Ga at 1.98 Å
   O: 2 Ta at 1.92–2.04 Å, 1 Ga at 2.12 Å
   O: 2 Ga at 1.88–1.94 Å, 1 Ta at 2.02 Å

* * *

Crystal structures of Na3GaTaSi2PO12 (±13 kJ/mol)

1) Cc, 242.3 Å³ per formula unit, energy above the lowest 7.6 kJ/mol
   Na: 6 to 8 O at 2.31–2.98 Å
   Ta: 6 O at 1.92–2.08 Å
   Ga: 6 O at 1.84–2.15 Å
   Si: 4 O at 1.57–1.66 Å
   P: 4 O at 1.50–1.57 Å
   O: 0 to 1 P at 1.50–1.57 Å, 0 to 1 Ga at 1.84–2.15 Å, 1 to 3 Na at 2.31–2.98 Å, 0 to 1 Si at 1.57–1.66 Å, 0 to 1 Ta at 1.92–2.08 Å

2) Cc, 243.7 Å³ per formula unit, energy above the lowest 0.0 kJ/mol
   Na: 6 to 8 O at 2.27–3.05 Å
   Ta: 6 O at 1.87–2.14 Å
   Ga: 5 to 6 O at 1.82–2.30 Å
   Si: 4 O at 1.57–1.68 Å
   P: 4 O at 1.49–1.58 Å
   O: 0 to 1 Si at 1.57–1.68 Å, 0 to 1 Ta at 1.87–2.14 Å, 0 to 3 Na at 2.27–3.05 Å, 0 to 1 Ga at 1.82–2.30 Å, 0 to 1 P at 1.49–1.58 Å